Reaction energies between solids at 0 K (computed, from a machine-learned potential)

3 LiF + GaBr3 → 3 LiBr + GaF3
Formation energies (kJ/mol): LiF -619.8; GaBr3 -373.4; LiBr -344.7; GaF3 -1135.1.
ΔE = 3×(-344.7) + 1×(-1135.1) − 3×(-619.8) − 1×(-373.4) ≈ 64 ± 7 kJ/mol

3 Ag2Te + 2 AlCl3 → 6 AgCl + Al2Te3
Formation energies (kJ/mol): Ag2Te -32.95; AlCl3 -710.69; AgCl -127.46; Al2Te3 -272.78.
ΔE = 6×(-127.46) + 1×(-272.78) − 3×(-32.95) − 2×(-710.69) ≈ 483 ± 50 kJ/mol

3 CsF + LaBr3 → 3 CsBr + LaF3
Formation energies (kJ/mol): CsF -555.3; LaBr3 -885.0; CsBr -400.1; LaF3 -1724.6.
ΔE = 3×(-400.1) + 1×(-1724.6) − 3×(-555.3) − 1×(-885.0) ≈ -374 ± 7 kJ/mol

2 NaF + ZnBr2 → 2 NaBr + ZnF2
Formation energies (kJ/mol): NaF -576.3; ZnBr2 -320.4; NaBr -355.1; ZnF2 -772.5.
ΔE = 2×(-355.1) + 1×(-772.5) − 2×(-576.3) − 1×(-320.4) ≈ -10 ± 5 kJ/mol

3 BeO + Gd2Te3 → 3 BeTe + Gd2O3
Formation energies (kJ/mol): BeO -610.76; Gd2Te3 -790.60; BeTe -107.78; Gd2O3 -1839.11.
ΔE = 3×(-107.78) + 1×(-1839.11) − 3×(-610.76) − 1×(-790.60) ≈ 460 ± 30 kJ/mol

2 CsF + ZnO → Cs2O + ZnF2
Formation energies (kJ/mol): CsF -555.3; ZnO -352.3; Cs2O -339.2; ZnF2 -772.5.
ΔE = 1×(-339.2) + 1×(-772.5) − 2×(-555.3) − 1×(-352.3) ≈ 351 ± 10 kJ/mol

2 AgCl + CdSe → Ag2Se + CdCl2
Formation energies (kJ/mol): AgCl -127.5; CdSe -145.3; Ag2Se -41.4; CdCl2 -394.3.
ΔE = 1×(-41.4) + 1×(-394.3) − 2×(-127.5) − 1×(-145.3) ≈ -35 ± 17 kJ/mol

2 KI + CdS → K2S + CdI2
Formation energies (kJ/mol): KI -329; CdS -155; K2S -363; CdI2 -206.
ΔE = 1×(-363) + 1×(-206) − 2×(-329) − 1×(-155) = 244 ± 13 kJ/mol

2 LiF + AgF ⟶ Li2AgF3
Formation energies (eV): LiF −6.424; AgF −2.115; Li2AgF3 −14.747.
ΔE = 1×(−14.747) − 2×(−6.424) − 1×(−2.115) ≈ 0.22 ± 0.04 eV

FeCl2 + ZrCl4 ⟶ FeZrCl6
Formation energies (eV): FeCl2 −3.579; ZrCl4 −10.244; FeZrCl6 −13.875.
ΔE = 1×(−13.875) − 1×(−3.579) − 1×(−10.244) ≈ −0.05 ± 0.06 eV

B2O3 + 3 CdO ⟶ Cd3B2O6
Formation energies (eV): B2O3 −13.42; CdO −2.66; Cd3B2O6 −22.20.
ΔE = 1×(−22.20) − 1×(−13.42) − 3×(−2.66) = −0.80 ± 0.18 eV

2 Nb2O5 + BaO ⟶ BaNb4O11
Formation energies (eV): Nb2O5 −19.887; BaO −5.729; BaNb4O11 −47.429.
ΔE = 1×(−47.429) − 2×(−19.887) − 1×(−5.729) ≈ −1.93 ± 0.3 eV

Na2O + 2 MnO ⟶ Na2Mn2O3
Formation energies (eV): Na2O −4.29; MnO −4.08; Na2Mn2O3 −12.72.
ΔE = 1×(−12.72) − 1×(−4.29) − 2×(−4.08) = −0.27 ± 0.12 eV

ZrF4 + 3 NaF ⟶ Na3ZrF7
Formation energies (eV): ZrF4 −19.887; NaF −5.973; Na3ZrF7 −38.480.
ΔE = 1×(−38.480) − 1×(−19.887) − 3×(−5.973) ≈ −0.67 ± 0.08 eV

7 B2O3 + 3 Na2O ⟶ 2 Na3B7O12
Formation energies (eV): B2O3 −13.420; Na2O −4.291; Na3B7O12 −58.866.
ΔE = 2×(−58.866) − 7×(−13.420) − 3×(−4.291) ≈ −10.92 ± 0.7 eV

2 MnF2 + LiF ⟶ LiMn2F5
Formation energies (eV): MnF2 −8.97; LiF −6.42; LiMn2F5 −24.09.
ΔE = 1×(−24.09) − 2×(−8.97) − 1×(−6.42) = 0.27 ± 0.06 eV

2 LiF + BaO → Li2O + BaF2   -22 ± 10 kJ/mol
6 NaI + Ca3N2 → 2 Na3N + 3 CaI2   692 ± 60 kJ/mol
2 Al2Se3 + 3 ZrI4 → 4 AlI3 + 3 ZrSe2   -20 ± 70 kJ/mol

Lowest-energy products of mixtures of solids, 0 K

LiF + Nd: no products of lower energy found

GdCl3 + Ti: no products of lower energy found

OsTe2 + RuTe2: no products of lower energy found